## Relaxed crystal structures (calculated, ±0.05 eV per atom)

Mg2Ga
Space group P-3m1 (No. 164), 6 atoms in the conventional cell
Cell: a = 3.164 Å, c = 14.424 Å
Mg ×2 at 0.3333 0.6667 0.0900; neighbours 12 Mg at 3.16–3.17 Å
Mg ×2 at 0.6667 0.3333 0.2684; neighbours 3 Ga at 2.93 Å, 9 Mg at 3.16 Å
Ga ×2 at 0.3333 0.6667 0.4271; neighbours 3 Ga at 2.79 Å, 3 Mg at 2.93 Å
Volume 62.5 Å³ per formula unit, formation energy -0.02 eV per formula unit

VCl3O6
Space group P1 (No. 1), 20 atoms in the conventional cell
Cell: a = 4.596 Å, b = 6.033 Å, c = 12.970 Å, α = 84.66 °, β = 86.45 °, γ = 86.09 °
V ×1 at 0.9498 0.9549 0.4744; neighbours 4 O at 1.60–2.00 Å, 2 Cl at 3.15–3.17 Å
V ×1 at 0.1338 0.9380 0.9874; neighbours 5 O at 1.60–2.67 Å, 2 Cl at 2.40–2.76 Å
Cl ×1 at 0.5148 0.5886 0.9341; neighbours 3 O at 1.45–1.55 Å, 1 V at 2.76 Å
Cl ×1 at 0.5631 0.3592 0.5564; neighbours 2 O at 1.53–1.61 Å, 1 V at 3.15 Å
Cl ×1 at 0.6459 0.8661 0.2708; neighbours 2 O at 1.46–1.53 Å, 1 V at 3.17 Å
Cl ×1 at 0.9707 0.3979 0.1840; neighbours 1 O at 1.57 Å
Cl ×1 at 0.2099 0.2874 0.7558; neighbours 1 Cl at 2.13 Å
Cl ×1 at 0.8730 0.1215 0.8456; neighbours 1 Cl at 2.13 Å, 1 V at 2.40 Å
O ×1 at 0.7110 0.3486 0.2651; neighbours 1 Cl at 1.57 Å
O ×1 at 0.3563 0.8037 0.2501; neighbours 1 Cl at 1.46 Å
O ×1 at 0.3844 0.7775 0.8643; neighbours 1 Cl at 1.50 Å, 1 V at 2.17 Å
O ×1 at 0.5595 0.4419 0.6645; neighbours 1 Cl at 1.53 Å
O ×1 at 0.1482 0.7614 0.5338; neighbours 1 V at 1.60 Å
O ×1 at 0.3314 0.1369 0.0070; neighbours 1 V at 1.60 Å
O ×1 at 0.6952 0.1036 0.5666; neighbours 1 Cl at 1.61 Å, 1 V at 1.87 Å
O ×1 at 0.8267 0.6079 0.9358; neighbours 1 Cl at 1.45 Å, 1 V at 2.67 Å
O ×1 at 0.1605 0.1199 0.4047; neighbours 1 V at 1.61 Å
O ×1 at 0.3689 0.6539 0.0385; neighbours 1 Cl at 1.55 Å, 1 V at 2.04 Å
O ×1 at 0.7194 0.7942 0.3827; neighbours 1 Cl at 1.53 Å, 1 V at 2.00 Å
O ×1 at 0.8773 0.9368 0.0784; neighbours 1 V at 1.62 Å
Volume 178.4 Å³ per formula unit, formation energy -5.40 eV per formula unit

NaEuZrSbO6
Space group F-43m (No. 216), 40 atoms in the conventional cell
Cell: a = 8.023 Å
Na ×4 at 0.7500 0.7500 0.7500; neighbours 12 O at 2.84 Å
Eu ×4 at 0.7500 0.7500 0.2500; neighbours 12 O at 2.84 Å
Zr ×4 at 0.5000 0.5000 0.0000; neighbours 6 O at 2.06 Å
Sb ×4 at 0.0000 0.5000 0.0000; neighbours 6 O at 1.95 Å
O ×24 at 0.7436 0.0000 0.0000; neighbours 1 Sb at 1.95 Å, 1 Zr at 2.06 Å, 2 Na at 2.84 Å, 2 Eu at 2.84 Å
Volume 129.1 Å³ per formula unit, formation energy -27.59 eV per formula unit

Li3Fe5P6O24
Space group C2/c (No. 15), 152 atoms in the conventional cell
Cell: a = 6.225 Å, b = 30.713 Å, c = 10.699 Å, β = 93.11 °
Li ×8 at 0.3584 0.8438 0.9280; neighbours 3 O at 2.02–2.31 Å
Li ×4 at 0.5000 0.5309 0.7500; neighbours 4 O at 2.07–2.13 Å
Fe ×8 at 0.2345 0.9509 0.5788; neighbours 5 O at 1.91–1.97 Å
Fe ×4 at 0.2500 0.7500 0.5000; neighbours 6 O at 1.96–2.08 Å
Fe ×4 at 0.5000 0.6960 0.2500; neighbours 6 O at 1.95–2.07 Å
Fe ×4 at 0.5000 0.6803 0.7500; neighbours 6 O at 1.91–2.20 Å
P ×8 at 0.2402 0.9738 0.8746; neighbours 4 O at 1.50–1.56 Å
P ×8 at 0.3438 0.6485 0.4851; neighbours 4 O at 1.52–1.55 Å
P ×4 at 0.5000 0.7847 0.2500; neighbours 4 O at 1.51–1.58 Å
P ×4 at 0.5000 0.7736 0.7500; neighbours 4 O at 1.52–1.55 Å
O ×8 at 0.0740 0.9395 0.9067; neighbours 1 P at 1.53 Å, 1 Fe at 1.97 Å
O ×8 at 0.2320 0.9832 0.7323; neighbours 1 P at 1.55 Å, 1 Fe at 1.92 Å, 1 Li at 2.07 Å
O ×8 at 0.1717 0.9809 0.4243; neighbours 1 P at 1.56 Å, 1 Fe at 1.91 Å, 1 Li at 2.13 Å
O ×8 at 0.2949 0.8894 0.5629; neighbours 1 P at 1.52 Å, 1 Fe at 1.93 Å
O ×8 at 0.3131 0.8125 0.5142; neighbours 1 P at 1.55 Å, 1 Fe at 1.96 Å, 1 Li at 2.31 Å
O ×8 at 0.3049 0.8124 0.2177; neighbours 1 P at 1.51 Å, 1 Fe at 1.96 Å
O ×8 at 0.3154 0.8036 0.7797; neighbours 1 P at 1.52 Å, 1 Fe at 1.97 Å, 1 Li at 2.02 Å
O ×8 at 0.4583 0.9595 0.9260; neighbours 1 P at 1.50 Å, 1 Fe at 1.93 Å
O ×8 at 0.4653 0.7510 0.3583; neighbours 1 P at 1.58 Å, 2 Fe at 2.07 Å
O ×8 at 0.4592 0.7408 0.6411; neighbours 1 P at 1.55 Å, 2 Fe at 1.96–2.20 Å
O ×8 at 0.4468 0.6402 0.6153; neighbours 1 P at 1.52 Å, 1 Fe at 1.91 Å
O ×8 at 0.5259 0.6589 0.3975; neighbours 1 P at 1.54 Å, 1 Fe at 1.95 Å, 1 Li at 2.08 Å
Volume 510.6 Å³ per formula unit, formation energy -86.43 eV per formula unit

---

## Relaxed crystal structure (±0.03 eV/atom)

Sr4Co3ReO12
Space group Cmmm (No. 65), 40 atoms in the conventional cell
Cell: a = 7.780 Å, b = 7.781 Å, c = 7.843 Å
Sr ×8; neighbours 12 O at 2.65–2.88 Å
Co ×2; neighbours 6 O at 1.85–2.04 Å
Co ×2; neighbours 6 O at 1.85–2.05 Å
Co ×2; neighbours 6 O at 1.88–2.07 Å
Re ×2; neighbours 6 O at 1.85–1.87 Å
O ×4; neighbours 2 Co at 1.85–2.07 Å, 4 Sr at 2.76 Å
O ×4; neighbours 1 Re at 1.87 Å, 1 Co at 2.05 Å, 4 Sr at 2.76 Å
O ×4; neighbours 2 Co at 1.85–2.04 Å, 4 Sr at 2.65 Å
O ×4; neighbours 1 Re at 1.85 Å, 1 Co at 2.04 Å, 4 Sr at 2.88 Å
O ×4; neighbours 2 Co at 1.88–2.02 Å, 4 Sr at 2.65 Å
O ×4; neighbours 1 Re at 1.85 Å, 1 Co at 2.04 Å, 4 Sr at 2.88 Å
Volume 237.4 Å³ per formula unit, formation energy −2.185 eV/atom